Median bond lengths in relaxed crystals (computed)

- Si–S: neighbours 4, average length, median 2.11 Å, average length, middle 80% 2.11–2.13 Å, crystals 167, example Y6CrSi2S14
- Si–S: neighbours 6, average length, median 2.34 Å, average length, middle 80% 2.34–2.34 Å, crystals 4, example Tb12Si5S28

| bond | neighbours | average length, median (Å) | average length, middle 80% (Å) | crystals | example |
| --- | --- | --- | --- | --- | --- |
| Si(IV)–S | 4 | 2.12 | 2.11–2.13 | 40 | Y6Al2SiS14 |

| bond | neighbours | average length, median (Å) | average length, middle 80% (Å) | crystals | example |
| --- | --- | --- | --- | --- | --- |
| Si(IV)–O | 4 | 1.62 | 1.61–1.64 | 998 | LiScSi2O6 |
| Si(IV)–O | 6 | 1.79 | 1.75–1.81 | 26 | Mg10Si3O14F4 |

bond  neighbours  average length, median (Å)  average length, middle 80% (Å)  crystals  example
H–N   1           1.02                        1.01–1.03                       2179      PbH5CN2Cl3